# Polymorphs of Mg6ZnCoO8 (computed, from a machine-learned potential, ±7 meV/atom)

a) P4/mmm, 148.6 Å³ per formula unit, energy above the lowest 0 meV/atom; a = 4.203 Å, c = 8.410 Å
   Mg: 6 O at 2.10 Å
   Zn: 6 O at 2.10 Å
   Co: 6 O at 2.10 Å
   O: 4 to 6 Mg at 2.10 Å, 0 to 2 Co at 2.10 Å, 0 to 2 Zn at 2.10 Å

b) P4/mmm, 148.5 Å³ per formula unit, energy above the lowest 1 meV/atom; a = 4.204 Å, c = 8.405 Å
   Mg: 6 O at 2.08–2.10 Å
   Zn: 6 O at 2.10–2.12 Å
   Co: 6 O at 2.10–2.12 Å
   O: 2 to 6 Mg at 2.08–2.10 Å, 0 to 2 Zn at 2.10–2.12 Å, 0 to 2 Co at 2.10–2.12 Å

---

# Polymorphs of ZnCo3O7

A) Pc, 109.5 Å³ per formula unit, energy above the lowest 0 meV/atom; a = 6.091 Å, b = 13.589 Å, c = 11.031 Å, β = 106.3 °
   Zn: 4 to 5 O at 1.95–2.27 Å
   Co: 4 to 6 O at 1.72–2.25 Å, 0 to 1 Co at 2.42–2.52 Å
   O: 1 to 4 Co at 1.72–2.25 Å, 0 to 2 Zn at 1.95–2.27 Å
B) Pmmn, 131.2 Å³ per formula unit, energy above the lowest 95 meV/atom; a = 5.198 Å, b = 9.929 Å, c = 5.087 Å
   Zn: 6 O at 1.98–2.18 Å
   Co: 5 O at 1.62–1.99 Å
   O: 1 to 3 Co at 1.62–1.99 Å, 0 to 1 Zn at 1.98–2.18 Å

---

# Crystal structures (±1.2 kcal/mol per atom)

ZnCo4S8
Space group R-3m (No. 166), 39 atoms in the conventional cell
Cell: a = 6.742 Å, c = 15.948 Å
Zn ×3 at 0.6667 0.3333 0.3333; neighbours 6 S at 2.46 Å
Co ×3 at 0.3333 0.6667 0.1667; neighbours 6 S at 2.27 Å
Co ×9 at 0.5000 0.0000 0.0000; neighbours 6 S at 2.25–2.27 Å
S ×18 at 0.6377 0.8188 0.0783; neighbours 3 Co at 2.25–2.27 Å, 1 Zn at 2.46 Å
S ×6 at 0.3333 0.6667 0.9262; neighbours 3 Co at 2.27 Å
Volume 209.3 Å³ per formula unit, formation energy -116 kcal/mol
Same arrangement of atoms: CaFe4S8, ZnFe4S8, CaTi4S8, MgNi4S8

---

Ag7NO6
Space group F-43m (No. 216), 56 atoms in the conventional cell
Cell: a = 9.220 Å
Ag ×4 at 0.0000 0.0000 0.0000
Ag ×24 at 0.9943 0.2500 0.2500; neighbours 4 O at 2.25–2.36 Å
N ×4 at 0.0000 0.5000 0.0000; neighbours 4 O at 1.36 Å
O ×4 at 0.2500 0.7500 0.7500; neighbours 6 Ag at 2.36 Å
O ×4 at 0.7500 0.2500 0.2500; neighbours 6 Ag at 2.25 Å
O ×16 at 0.0853 0.5853 0.9147; neighbours 1 N at 1.36 Å, 3 Ag at 2.31 Å
Volume 196.0 Å³ per formula unit, formation energy 45 kcal/mol

---

CsSbO2
Space group C2/c (No. 15), 16 atoms in the conventional cell
Cell: a = 8.046 Å, b = 9.626 Å, c = 5.566 Å, β = 121.74 °
Cs ×4 at 0.5000 0.1477 0.7500; neighbours 6 O at 2.97–3.34 Å
Sb ×4 at 0.5000 0.5824 0.7500; neighbours 4 O at 1.96–2.17 Å
O ×8 at 0.1710 0.9561 0.7006; neighbours 2 Sb at 1.96–2.17 Å, 3 Cs at 2.97–3.34 Å
Volume 91.7 Å³ per formula unit, formation energy -158 kcal/mol

---

Tb5Ni2Sb
Space group I4/mcm (No. 140), 32 atoms in the conventional cell
Cell: a = 7.655 Å, c = 13.132 Å
Tb ×4 at 0.0000 0.0000 0.0000; neighbours 4 Ni at 3.00 Å, 2 Sb at 3.28 Å, 8 Tb at 3.41 Å
Tb ×16 at 0.1577 0.6577 0.1380; neighbours 3 Ni at 2.86–2.93 Å, 2 Sb at 3.24 Å, 11 Tb at 3.41–4.08 Å
Ni ×8 at 0.6296 0.1296 0.0000; neighbours 1 Ni at 2.81 Å, 8 Tb at 2.86–3.00 Å
Sb ×4 at 0.0000 0.0000 0.2500; neighbours 10 Tb at 3.24–3.28 Å
Volume 192.4 Å³ per formula unit, formation energy -109 kcal/mol
Same arrangement of atoms: Dy5Pt2Bi, Tm5Ni2Sb, Er5Ni2In, Tb5Pd2Bi

---

Na5SrNbAs4
Space group Cc (No. 9), 44 atoms in the conventional cell
Cell: a = 9.470 Å, b = 16.406 Å, c = 7.495 Å, β = 90.46 °
Na ×4 at 0.5061 0.9677 0.6159; neighbours 5 As at 3.09–3.40 Å, 2 Nb at 3.35–3.62 Å, 7 Na at 3.36–3.90 Å, 1 Sr at 3.89 Å
Na ×4 at 0.7040 0.7673 0.6159; neighbours 5 As at 3.03–3.39 Å, 2 Nb at 3.36–3.68 Å, 5 Na at 3.37–3.84 Å, 3 Sr at 3.84–3.92 Å
Na ×4 at 0.9942 0.8612 0.7779; neighbours 4 As at 2.90–3.18 Å, 4 Na at 3.37–4.06 Å, 2 Sr at 3.51–3.75 Å, 1 Nb at 3.83 Å
Na ×4 at 0.2787 0.5692 0.7997; neighbours 4 As at 2.88–3.10 Å, 4 Na at 3.36–3.98 Å, 1 Sr at 3.50 Å, 1 Nb at 3.81 Å
Na ×4 at 0.7191 0.5717 0.7700; neighbours 4 As at 2.94–3.15 Å, 4 Na at 3.41–4.06 Å, 1 Nb at 3.66 Å, 1 Sr at 3.78 Å
Sr ×4 at 0.2956 0.7639 0.6108; neighbours 6 As at 3.08–3.60 Å, 2 Nb at 3.36–3.67 Å, 8 Na at 3.50–3.92 Å
Nb ×4 at 0.9969 0.6648 0.5016; neighbours 4 As at 2.46–2.51 Å, 7 Na at 3.35–3.83 Å, 2 Sr at 3.36–3.67 Å
As ×4 at 0.0026 0.6690 0.8317; neighbours 1 Nb at 2.48 Å, 5 Na at 3.03–3.18 Å, 2 Sr at 3.08–3.60 Å
As ×4 at 0.5025 0.6904 0.8953; neighbours 1 Nb at 2.51 Å, 5 Na at 2.98–3.36 Å, 2 Sr at 3.13–3.29 Å
As ×4 at 0.2844 0.9053 0.8896; neighbours 1 Nb at 2.46 Å, 6 Na at 2.94–3.40 Å, 1 Sr at 3.13 Å
As ×4 at 0.7159 0.9042 0.9055; neighbours 1 Nb at 2.48 Å, 6 Na at 2.88–3.30 Å, 1 Sr at 3.24 Å
Volume 291.1 Å³ per formula unit, formation energy -179 kcal/mol

---

YbErZn2
Space group Fm-3m (No. 225), 16 atoms in the conventional cell
Cell: a = 7.085 Å
Yb ×4 at 0.5000 0.0000 0.0000; neighbours 8 Zn at 3.07 Å, 6 Er at 3.54 Å
Er ×4 at 0.0000 0.0000 0.0000; neighbours 8 Zn at 3.07 Å, 6 Yb at 3.54 Å
Zn ×8 at 0.2500 0.7500 0.2500; neighbours 4 Er at 3.07 Å, 4 Yb at 3.07 Å
Volume 88.9 Å³ per formula unit, formation energy -28 kcal/mol
Same arrangement of atoms: TcRhSi2, YAu2Sn, Mg2NdTm, YbPmCd2

---

Li9Co5Mn2O16
Space group P-1 (No. 2), 32 atoms in the conventional cell
Cell: a = 4.860 Å, b = 5.678 Å, c = 9.761 Å, α = 89.16 °, β = 80.54 °, γ = 73.56 °
Li ×2 at 0.9996 0.3729 0.6247; neighbours 6 O at 1.98–2.10 Å
Li ×2 at 0.4929 0.7477 0.2459; neighbours 6 O at 2.05–2.14 Å
Li ×1 at 0.5000 0.0000 0.0000; neighbours 6 O at 2.08–2.11 Å
Li ×2 at 0.0095 0.8710 0.1227; neighbours 6 O at 1.98–2.14 Å
Li ×1 at 0.5000 0.5000 0.5000; neighbours 6 O at 2.08–2.09 Å
Li ×1 at 0.5000 0.5000 0.0000; neighbours 6 O at 2.02 Å
Mn ×2 at 0.0004 0.6239 0.8757; neighbours 6 O at 1.88–1.93 Å, 1 Mn at 2.79 Å
Co ×1 at 0.5000 0.0000 0.5000; neighbours 6 O at 1.90 Å
Co ×2 at 0.4999 0.7494 0.7500; neighbours 6 O at 1.90–1.92 Å
Co ×2 at 0.9998 0.1248 0.3755; neighbours 6 O at 1.90–1.93 Å
O ×2 at 0.7553 0.4605 0.8104; neighbours 1 Mn at 1.89 Å, 1 Co at 1.91 Å, 4 Li at 1.98–2.07 Å
O ×2 at 0.2375 0.8375 0.4460; neighbours 3 Co at 1.90 Å, 3 Li at 2.07–2.12 Å
O ×2 at 0.7398 0.7115 0.5695; neighbours 3 Co at 1.91 Å, 3 Li at 2.08–2.10 Å
O ×2 at 0.2423 0.0847 0.1946; neighbours 2 Co at 1.91–1.93 Å, 1 Mn at 1.93 Å, 3 Li at 2.06–2.08 Å
O ×2 at 0.7387 0.9623 0.3216; neighbours 3 Co at 1.90 Å, 3 Li at 2.08–2.14 Å
O ×2 at 0.2211 0.3287 0.9430; neighbours 2 Mn at 1.89 Å, 4 Li at 1.98–2.10 Å
O ×2 at 0.7544 0.1984 0.0762; neighbours 1 Mn at 1.88 Å, 1 Co at 1.90 Å, 4 Li at 2.01–2.11 Å
O ×2 at 0.2420 0.5834 0.6948; neighbours 2 Co at 1.91–1.93 Å, 1 Mn at 1.93 Å, 3 Li at 2.08 Å
Volume 254.7 Å³ per formula unit, formation energy -1419 kcal/mol

---

HoFe5
Space group P6/mmm (No. 191), 6 atoms in the conventional cell
Cell: a = 5.038 Å, c = 3.960 Å
Ho ×1 at 0.0000 0.0000 0.0000; neighbours 18 Fe at 2.91–3.20 Å, 2 Ho at 3.96 Å
Fe ×2 at 0.3333 0.6667 0.0000; neighbours 9 Fe at 2.46–2.91 Å, 3 Ho at 2.91 Å
Fe ×3 at 0.5000 0.0000 0.5000; neighbours 8 Fe at 2.46–2.52 Å, 4 Ho at 3.20 Å
Volume 87.0 Å³ per formula unit, formation energy -2 kcal/mol
Same arrangement of atoms: GdRh5, YbCu5, SrAu5, CePt5

---

# Polymorphs of LiZnCo4O8 (±7 meV/atom)

1) Cm, 135.3 Å³ per formula unit, energy above the lowest 0 meV/atom; a = 13.548 Å, b = 2.856 Å, c = 8.665 Å, β = 126.2 °
   Li: 5 O at 1.98–2.12 Å
   Zn: 5 O at 1.93–2.16 Å
   Co: 4 to 6 O at 1.84–1.96 Å
   O: 1 to 3 Co at 1.84–1.96 Å, 0 to 2 Li at 1.98–2.12 Å, 0 to 2 Zn at 1.93–2.16 Å
2) P1, 138.5 Å³ per formula unit, energy above the lowest 53 meV/atom; a = 2.826 Å, b = 6.897 Å, c = 7.574 Å, α = 107.4 °, β = 100.0 °, γ = 90.4 °
   Li: 6 O at 1.90–2.28 Å
   Zn: 4 O at 1.94–2.03 Å
   Co: 5 to 6 O at 1.74–2.13 Å, 0 to 1 Co at 2.41 Å
   O: 2 to 4 Co at 1.74–2.13 Å, 0 to 2 Li at 1.90–2.28 Å, 0 to 2 Zn at 1.94–2.03 Å
3) P1, 143.2 Å³ per formula unit, energy above the lowest 113 meV/atom; a = 2.843 Å, b = 7.272 Å, c = 7.424 Å, α = 71.3 °, β = 89.0 °, γ = 80.3 °
   Li: 5 O at 1.93–2.13 Å
   Zn: 4 O at 1.90–2.01 Å
   Co: 5 to 6 O at 1.77–2.23 Å
   O: 1 to 4 Co at 1.77–2.23 Å, 0 to 2 Li at 1.93–2.13 Å, 0 to 2 Zn at 1.90–2.01 Å
4) Cm, 131.5 Å³ per formula unit, energy above the lowest 36 meV/atom; a = 13.673 Å, b = 2.805 Å, c = 9.187 Å, β = 131.7 °
   Li: 6 O at 1.91–1.99 Å
   Zn: 5 O at 2.06–2.14 Å
   Co: 6 O at 1.83–1.99 Å
   O: 3 Co at 1.83–1.99 Å, 0 to 2 Li at 1.91–1.99 Å, 0 to 2 Zn at 2.06–2.14 Å
5) Cm, 140.2 Å³ per formula unit, energy above the lowest 17 meV/atom; a = 14.591 Å, b = 2.834 Å, c = 8.164 Å, β = 123.8 °
   Li: 6 O at 1.97–2.18 Å
   Zn: 5 O at 1.96–2.20 Å
   Co: 4 to 6 O at 1.82–2.05 Å
   O: 1 to 3 Co at 1.82–2.05 Å, 0 to 2 Zn at 1.96–2.20 Å, 0 to 2 Li at 1.97–2.18 Å

---

# Crystal structure (±0.7 kcal/mol per atom)

### MgZnCo4O8
Space group P1 (No. 1), 14 atoms in the conventional cell
Cell: a = 2.932 Å, b = 7.336 Å, c = 8.133 Å, α = 64.37 °, β = 80.21 °, γ = 78.50 °
Mg ×1 at 0.6729 0.7979 0.8599; neighbours 5 O at 1.93–2.16 Å
Zn ×1 at 0.3217 0.2014 0.1845; neighbours 5 O at 1.90–2.30 Å
Co ×1 at 0.6515 0.1599 0.5290; neighbours 6 O at 1.86–1.96 Å
Co ×1 at 0.0399 0.6087 0.2740; neighbours 4 O at 1.78–1.93 Å
Co ×1 at 0.9287 0.3786 0.7722; neighbours 4 O at 1.79–1.90 Å
Co ×1 at 0.3213 0.8218 0.5234; neighbours 6 O at 1.86–1.95 Å
O ×1 at 0.8265 0.6679 0.6739; neighbours 3 Co at 1.90–1.93 Å, 1 Mg at 2.06 Å
O ×1 at 0.5123 0.2939 0.6838; neighbours 3 Co at 1.84–1.86 Å
O ×1 at 0.4631 0.6866 0.3695; neighbours 3 Co at 1.83–1.86 Å
O ×1 at 0.1470 0.3140 0.3801; neighbours 3 Co at 1.92 Å, 1 Zn at 2.04 Å
O ×1 at 0.1764 0.9814 0.6643; neighbours 3 Co at 1.91–1.96 Å, 2 Mg at 2.15 Å
O ×1 at 0.8672 0.2706 0.0179; neighbours 1 Co at 1.79 Å, 2 Zn at 1.90 Å
O ×1 at 0.7930 0.9992 0.3919; neighbours 3 Co at 1.90–1.95 Å, 2 Zn at 2.18–2.30 Å
O ×1 at 0.1372 0.7078 0.0313; neighbours 1 Co at 1.78 Å, 2 Mg at 1.93 Å
Volume 153.9 Å³ per formula unit, formation energy -473 kcal/mol

---

# Polymorphs of MgZn4Co6O16 (±17 kJ/mol)

a) Cm, 261.7 Å³ per formula unit, energy above the lowest 0.0 kJ/mol
   Mg: 6 O at 1.92–2.20 Å
   Zn: 4 to 6 O at 1.87–2.16 Å
   Co: 6 O at 1.81–1.94 Å
   O: 2 to 3 Co at 1.81–1.94 Å, 0 to 2 Zn at 1.87–2.16 Å, 0 to 1 Mg at 1.92–2.20 Å

b) P3m1, 263.0 Å³ per formula unit, energy above the lowest 5.4 kJ/mol
   Mg: 4 O at 1.83–1.91 Å
   Zn: 4 to 6 O at 1.91–2.18 Å
   Co: 6 O at 1.83–1.94 Å
   O: 2 to 3 Co at 1.83–1.94 Å, 0 to 1 Mg at 1.83–1.91 Å, 0 to 2 Zn at 1.91–2.18 Å

c) P1, 264.3 Å³ per formula unit, energy above the lowest 122.9 kJ/mol
   Mg: 6 O at 2.02–2.28 Å
   Zn: 4 to 6 O at 1.87–2.31 Å
   Co: 6 O at 1.82–2.03 Å
   O: 2 to 3 Co at 1.82–2.03 Å, 0 to 2 Zn at 1.87–2.31 Å, 0 to 1 Mg at 2.02–2.28 Å